Polymorphs of Be13W (calculated, machine-learned potential, ±2 kcal/mol)

a) P1, 122.7 Å³ per formula unit, energy above the lowest 0.0 kcal/mol; a = 8.456 Å, b = 8.666 Å, c = 8.769 Å, α = 62.9 °, β = 86.5 °, γ = 61.2 °
   Be: 5 to 11 Be at 2.00–2.40 Å, 0 to 4 W at 2.37–2.90 Å
   W: 16 to 17 Be at 2.37–2.90 Å, 0 to 2 W at 2.78–2.93 Å

b) P1, 122.3 Å³ per formula unit, energy above the lowest 0.1 kcal/mol; a = 7.920 Å, b = 8.485 Å, c = 9.182 Å, α = 66.5 °, β = 66.9 °, γ = 63.6 °
   Be: 4 to 11 Be at 1.96–2.40 Å, 0 to 3 W at 2.27–3.18 Å
   W: 16 Be at 2.27–3.18 Å, 1 to 2 W at 3.12–3.32 Å

Polymorphs of Be17Ti2 (±12 kJ/mol)

A) R-3m, 166.3 Å³ per formula unit, relative energy 0.0 kJ/mol
   Ti: 19 Be at 2.55–2.80 Å, 1 Ti at 3.51 Å
   Be: 7 Be at 2.12–2.30 Å, 1 Ti at 2.55 Å
   Be: 10 Be at 2.10–2.24 Å, 2 Ti at 2.79 Å
   Be: 8 Be at 2.10–2.25 Å, 2 Ti at 2.59 Å
   Be: 9 Be at 2.10–2.30 Å, 3 Ti at 2.65–2.80 Å
B) P6_3/mmc, 166.4 Å³ per formula unit, relative energy 3.2 kJ/mol
   Ti: 18 Be at 2.58–2.82 Å, 2 Ti at 3.58 Å
   Ti: 20 Be at 2.52–2.77 Å
   Be: 7 Be at 2.12–2.30 Å, 1 Ti at 2.52 Å
   Be: 10 Be at 2.11–2.24 Å, 2 Ti at 2.77 Å
   Be: 8 Be at 2.11–2.25 Å, 2 Ti at 2.58–2.61 Å
   Be: 9 Be at 2.10–2.30 Å, 3 Ti at 2.68–2.82 Å

Polymorphs of Be2CoN2F14 (±3 kcal/mol)

A) P2_1/c, 262.1 Å³ per formula unit, energy above the lowest 0.0 kcal/mol; a = 4.946 Å, b = 17.913 Å, c = 6.629 Å, β = 116.8 °
   Be: 3 F at 1.41–1.53 Å
   Co: 6 F at 1.67–1.93 Å
   N: 3 F at 1.35–1.42 Å
   F: 0 to 1 N at 1.35–1.42 Å, 0 to 1 Be at 1.41–1.53 Å, 0 to 1 Co at 1.67–1.93 Å

B) P2_1/c, 247.1 Å³ per formula unit, energy above the lowest 12.2 kcal/mol; a = 6.478 Å, b = 8.279 Å, c = 9.567 Å, β = 105.6 °
   Be: 3 F at 1.42–1.60 Å
   Co: 6 F at 1.68–1.98 Å
   N: 3 F at 1.35 Å
   F: 0 to 1 Be at 1.42–1.60 Å, 0 to 1 N at 1.35 Å, 0 to 1 Co at 1.68–1.98 Å

Polymorphs of Be2H3BO5 (±1.7 kcal/mol)

A) P2_1, 89.5 Å³ per formula unit, energy above the lowest 0.0 kcal/mol; a = 4.412 Å, b = 10.585 Å, c = 4.421 Å, β = 119.9 °
   Be: 4 O at 1.60–1.66 Å
   B: 3 O at 1.37 Å
   H: 1 O at 0.97–1.01 Å
   O: 0 to 1 B at 1.37 Å, 1 to 2 Be at 1.60–1.66 Å, 0 to 2 H at 0.97–1.01 Å
B) P1, 89.7 Å³ per formula unit, energy above the lowest 0.0 kcal/mol; a = 4.409 Å, b = 4.422 Å, c = 5.310 Å, α = 91.5 °, β = 91.0 °, γ = 119.8 °
   Be: 4 O at 1.60–1.66 Å
   B: 3 O at 1.37 Å
   H: 1 O at 0.97–1.01 Å
   O: 0 to 2 H at 0.97–1.01 Å, 1 to 2 Be at 1.60–1.66 Å, 0 to 1 B at 1.37 Å
C) Cc, 89.7 Å³ per formula unit, energy above the lowest 0.0 kcal/mol; a = 7.672 Å, b = 4.408 Å, c = 10.621 Å, β = 92.4 °
   Be: 4 O at 1.60–1.66 Å
   B: 3 O at 1.37 Å
   H: 1 O at 0.97–1.01 Å
   O: 0 to 2 H at 0.97–1.01 Å, 1 to 2 Be at 1.60–1.66 Å, 0 to 1 B at 1.37 Å

Polymorphs of Be2P2O7 (±7 meV/atom)

a) C2/c, 113.6 Å³ per formula unit, energy above the lowest 38 meV/atom
   Be: 3 to 4 O at 1.50–1.88 Å
   P: 4 O at 1.48–1.59 Å
   O: 1 to 2 P at 1.48–1.59 Å, 0 to 2 Be at 1.50–1.88 Å
b) C2/c, 107.6 Å³ per formula unit, energy above the lowest 11 meV/atom
   Be: 4 O at 1.58–1.71 Å
   P: 4 O at 1.49–1.60 Å
   O: 1 to 2 P at 1.49–1.60 Å, 0 to 2 Be at 1.58–1.71 Å
c) Pbcm, 116.3 Å³ per formula unit, energy above the lowest 0 meV/atom
   Be: 4 O at 1.53–1.74 Å
   P: 4 O at 1.49–1.59 Å
   O: 1 to 2 P at 1.49–1.59 Å, 0 to 2 Be at 1.53–1.74 Å

Polymorphs of Be2SiO4 (±5 kJ/mol)

A) R-3, 61.0 Å³ per formula unit, relative energy 0.0 kJ/mol; a = 12.424 Å, c = 8.218 Å
   Be: 4 O at 1.63–1.65 Å
   Si: 4 O at 1.62 Å
   O: 1 Si at 1.62 Å, 2 Be at 1.63–1.65 Å

B) P-1, 73.5 Å³ per formula unit, relative energy 401.1 kJ/mol; a = 5.922 Å, b = 7.303 Å, c = 10.769 Å, α = 86.8 °, β = 77.5 °, γ = 75.9 °
   Be: 3 to 4 O at 1.46–1.95 Å
   Si: 3 to 4 O at 1.60–1.78 Å, 0 to 1 Si at 2.39 Å
   O: 0 to 1 O at 1.45 Å, 1 to 3 Be at 1.46–1.95 Å, 0 to 2 Si at 1.60–1.78 Å